# Relaxed crystal structure (calculated, ±0.03 eV/atom)

Na6Zn4Al4SiS11O48
Space group P1 (No. 1), 222 atoms in the conventional cell
Cell: a = 8.456 Å, b = 14.623 Å, c = 21.412 Å, α = 89.68 °, β = 89.74 °, γ = 89.97 °
Na: neighbours 6 to 8 O at 2.22–3.03 Å
Al: neighbours 6 O at 1.72–2.07 Å
Zn: neighbours 5 to 6 O at 1.89–2.35 Å
Si: neighbours 4 O at 1.60–1.63 Å
S: neighbours 4 O at 1.44–1.49 Å
O: neighbours 0 to 1 S at 1.44–1.49 Å, 0 to 1 Al at 1.72–2.07 Å, 0 to 3 Na at 2.22–3.03 Å, 0 to 1 Zn at 1.89–2.35 Å, 0 to 1 Si at 1.60–1.63 Å
Volume 882.5 Å³ per formula unit, formation energy -2.062 eV/atom